CsCu3TiSe4 polymorphs (calculated, ±6 kJ/mol)

1) P-43m, 245.6 Å³ per formula unit, energy above the lowest 181.7 kJ/mol
   Cs: 4 Se at 3.09 Å
   Ti: 4 Se at 2.34 Å
   Cu: 4 Se at 2.61 Å
   Se: 1 Ti at 2.34 Å, 3 Cu at 2.61 Å, 1 Cs at 3.09 Å
2) P2_1/m, 215.5 Å³ per formula unit, energy above the lowest 0.0 kJ/mol
   Cs: 11 Se at 3.58–4.42 Å
   Ti: 4 Se at 2.33–2.45 Å
   Cu: 4 Se at 2.45–2.54 Å
   Cu: 4 Se at 2.42–2.53 Å
   Se: 1 Ti at 2.42 Å, 3 Cu at 2.45–2.48 Å, 3 Cs at 3.77–4.42 Å
   Se: 1 Ti at 2.45 Å, 5 Cu at 2.48–2.54 Å, 1 Cs at 3.63 Å
   Se: 1 Ti at 2.33 Å, 1 Cu at 2.42 Å, 4 Cs at 3.58–3.87 Å

* * *

CsCuAlF6 polymorphs (±7 meV/atom)

1) P2_1/c, 125.6 Å³ per formula unit, relative energy 0 meV/atom
   Cs: 16 F at 3.00–3.83 Å
   Al: 6 F at 1.78–1.85 Å
   Cu: 6 F at 1.90–2.18 Å
   F: 0 to 2 Cu at 1.90–2.18 Å, 2 to 3 Cs at 3.00–3.83 Å, 0 to 2 Al at 1.78–1.85 Å
2) C2/m, 127.3 Å³ per formula unit, relative energy 1 meV/atom
   Cs: 18 F at 3.01–3.75 Å
   Al: 6 F at 1.78–1.85 Å
   Cu: 6 F at 1.91–2.18 Å
   F: 0 to 2 Al at 1.78–1.85 Å, 3 Cs at 3.01–3.75 Å, 0 to 2 Cu at 1.91–2.18 Å

* * *

CsCuCl3 polymorphs (±3 kJ/mol)

1) P6_122, 131.4 Å³ per formula unit, energy above the lowest 0.0 kJ/mol; a = 7.120 Å, c = 17.966 Å
   Cs (0.293, 0.647, 0.583): 12 Cl at 3.56–3.94 Å
   Cu (0.000, 0.058, 0.333): 6 Cl at 2.28–2.74 Å
   Cl (0.147, 0.791, 0.758): 2 Cu at 2.28–2.74 Å, 4 Cs at 3.56–3.61 Å
   Cl (0.768, 0.884, 0.083): 2 Cu at 2.34 Å, 4 Cs at 3.58–3.94 Å
2) C2/c, 131.0 Å³ per formula unit, energy above the lowest 1.3 kJ/mol; a = 7.157 Å, b = 12.080 Å, c = 6.071 Å, β = 93.4 °
   Cs (0.500, 0.163, 0.250): 12 Cl at 3.52–3.80 Å
   Cu (0.000, 0.000, 0.000): 6 Cl at 2.30–2.72 Å
   Cl (0.238, 0.083, 0.710): 2 Cu at 2.30–2.72 Å, 4 Cs at 3.52–3.80 Å
   Cl (0.500, 0.648, 0.250): 2 Cu at 2.34 Å, 4 Cs at 3.58–3.80 Å

* * *

CsEuMo2O8 polymorphs (±7 meV/atom)

A) Pccm, 192.6 Å³ per formula unit, relative energy 0 meV/atom; a = 5.075 Å, b = 9.425 Å, c = 8.053 Å
   Cs (0.500, 0.500, 0.250): 12 O at 3.07–3.96 Å
   Eu (0.500, 0.000, 0.250): 8 O at 2.34–2.47 Å
   Mo (0.023, 0.197, 0.500): 5 O at 1.71–2.71 Å
   O (0.756, 0.064, 0.500): 2 Mo at 1.85–2.71 Å, 2 Eu at 2.47 Å
   O (0.763, 0.193, 0.174): 1 Mo at 1.78 Å, 1 Eu at 2.34 Å, 1 Cs at 3.25 Å
   O (0.879, 0.362, 0.500): 1 Mo at 1.71 Å, 4 Cs at 3.07–3.96 Å
B) C2/c, 165.8 Å³ per formula unit, relative energy 16 meV/atom; a = 10.699 Å, b = 10.568 Å, c = 7.725 Å, β = 130.6 °
   Cs (0.000, 0.194, 0.250): 14 O at 2.89–3.95 Å
   Eu (0.000, 0.769, 0.250): 8 O at 2.31–2.65 Å
   Mo (0.808, 0.502, 0.267): 6 O at 1.74–2.42 Å
   O (0.816, 0.429, 0.071): 2 Mo at 1.74–2.42 Å, 2 Cs at 2.89–2.91 Å
   O (0.267, 0.658, 0.366): 1 Mo at 1.83 Å, 2 Eu at 2.45–2.65 Å, 2 Cs at 3.17–3.95 Å
   O (0.026, 0.606, 0.472): 2 Mo at 1.96–2.09 Å, 1 Eu at 2.31 Å, 1 Cs at 3.15 Å
   O (0.633, 0.427, 0.201): 1 Mo at 1.77 Å, 1 Eu at 2.38 Å, 2 Cs at 3.06–3.29 Å

* * *

CsFe2F6 polymorphs (±6 kJ/mol)

a) Imma, 141.1 Å³ per formula unit, energy above the lowest 3.7 kJ/mol
   Cs: 18 F at 3.11–3.77 Å
   Fe: 6 F at 1.99–2.06 Å
   Fe: 6 F at 1.91–1.95 Å
   F: 2 Fe at 1.99 Å, 3 Cs at 3.11–3.75 Å
   F: 2 Fe at 1.95 Å, 3 Cs at 3.32–3.70 Å
   F: 2 Fe at 1.91–2.06 Å, 3 Cs at 3.15–3.77 Å
b) Pnma, 137.1 Å³ per formula unit, energy above the lowest 0.0 kJ/mol
   Cs: 14 F at 3.07–3.94 Å
   Fe: 6 F at 1.97–2.08 Å
   Fe: 6 F at 1.91–1.95 Å
   F: 2 Fe at 1.91–2.08 Å, 2 Cs at 3.21 Å
   F: 2 Fe at 1.92–2.08 Å, 2 Cs at 3.13–3.26 Å
   F: 2 Fe at 1.95 Å, 3 Cs at 3.37–3.94 Å
   F: 2 Fe at 1.97–2.00 Å, 3 Cs at 3.07–3.75 Å

* * *

CsFeF3 polymorphs (±3 kJ/mol)

1) Pm-3m, 76.3 Å³ per formula unit, energy above the lowest 8.4 kJ/mol; a = 4.241 Å
   Cs: 12 F at 3.00 Å
   Fe: 6 F at 2.12 Å
   F: 2 Fe at 2.12 Å, 4 Cs at 3.00 Å

2) C2/c, 79.8 Å³ per formula unit, energy above the lowest 0.0 kJ/mol; a = 6.094 Å, b = 10.637 Å, c = 14.774 Å, β = 90.5 °
   Cs: 12 F at 3.01–3.15 Å
   Fe: 6 F at 1.99–2.17 Å
   F: 2 Fe at 1.99–2.17 Å, 4 Cs at 3.01–3.15 Å